# LiFeSbO4 polymorphs (calculated, from a machine-learned potential, ±7 meV/atom)

1) Imma, 80.6 Å³ per formula unit, relative energy 9 meV/atom; a = 5.956 Å, b = 6.105 Å, c = 8.869 Å
   Li (0.500, 0.250, 0.851): 4 O at 2.00–2.11 Å
   Fe (0.750, 0.250, 0.250): 6 O at 2.09–2.21 Å
   Sb (0.000, 0.000, 0.000): 6 O at 1.94–2.03 Å
   O (0.775, 0.250, 0.001): 2 Sb at 2.03 Å, 1 Li at 2.11 Å, 1 Fe at 2.21 Å
   O (0.000, 0.014, 0.218): 1 Sb at 1.94 Å, 1 Li at 2.00 Å, 2 Fe at 2.09 Å

2) P4_322, 78.3 Å³ per formula unit, relative energy 0 meV/atom; a = 6.113 Å, c = 8.378 Å
   Li (0.000, 0.214, 0.000): 6 O at 1.98–2.33 Å
   Fe (0.761, 0.239, 0.375): 4 O at 1.93–2.09 Å
   Sb (0.235, 0.500, 0.250): 6 O at 1.92–2.04 Å
   O (0.027, 0.265, 0.252): 1 Sb at 1.92 Å, 1 Fe at 1.93 Å, 2 Li at 1.98–2.14 Å
   O (0.272, 0.479, 0.014): 2 Sb at 2.00–2.04 Å, 1 Fe at 2.09 Å, 1 Li at 2.33 Å

# Li6Fe3Sb3O16 polymorphs (±4 kcal/mol)

1) P1, 302.2 Å³ per formula unit, energy above the lowest 0.0 kcal/mol
   Li: 4 to 5 O at 1.76–2.44 Å
   Fe: 6 O at 1.86–2.18 Å
   Sb: 6 O at 1.93–2.03 Å
   O: 1 to 2 Li at 1.76–2.44 Å, 0 to 2 Fe at 1.86–2.18 Å, 0 to 2 Sb at 1.93–2.03 Å

2) Cm, 305.6 Å³ per formula unit, energy above the lowest 0.4 kcal/mol
   Li: 3 to 6 O at 1.75–2.46 Å
   Fe: 6 O at 1.87–2.13 Å
   Sb: 6 O at 1.93–2.03 Å
   O: 0 to 2 Fe at 1.87–2.13 Å, 1 to 2 Li at 1.75–2.46 Å, 0 to 2 Sb at 1.93–2.03 Å

# Mg6FeSb polymorphs (±5 kJ/mol)

a) Amm2, 165.5 Å³ per formula unit, energy above the lowest 8.4 kJ/mol
   Mg: 8 Mg at 3.06–3.16 Å, 2 Sb at 3.08–3.10 Å, 2 Fe at 3.08–3.10 Å
   Mg: 8 Mg at 2.95–3.31 Å, 2 Fe at 3.01 Å, 2 Sb at 3.11 Å
   Mg: 10 Mg at 2.98–3.20 Å, 2 Fe at 3.03 Å
   Mg: 10 Mg at 3.03–3.15 Å, 2 Sb at 3.08 Å
   Fe: 10 Mg at 3.01–3.10 Å, 2 Sb at 3.13 Å
   Sb: 10 Mg at 3.08–3.11 Å, 2 Fe at 3.13 Å
b) Amm2, 164.5 Å³ per formula unit, energy above the lowest 0.0 kJ/mol
   Mg: 2 Fe at 2.95–3.21 Å, 8 Mg at 3.04–3.19 Å, 2 Sb at 3.09 Å
   Mg: 10 Mg at 3.06–3.09 Å, 2 Fe at 3.11 Å
   Mg: 2 Sb at 2.97–3.19 Å, 2 Fe at 2.98 Å, 8 Mg at 2.99–3.23 Å
   Mg: 10 Mg at 3.05–3.11 Å, 2 Sb at 3.11 Å
   Fe: 10 Mg at 2.95–3.21 Å, 2 Sb at 3.11 Å
   Sb: 10 Mg at 2.97–3.19 Å, 2 Fe at 3.11 Å

# MgFe2Si2SbO9 polymorphs (±7 meV/atom)

a) P1, 184.1 Å³ per formula unit, relative energy 135 meV/atom; a = 5.129 Å, b = 5.251 Å, c = 7.928 Å, α = 87.1 °, β = 78.3 °, γ = 61.9 °
   Mg: 5 O at 1.95–2.31 Å
   Fe: 6 O at 1.77–2.53 Å
   Si: 4 O at 1.56–1.69 Å
   Sb: 3 O at 1.94–1.98 Å
   O: 0 to 1 Sb at 1.94–1.98 Å, 0 to 1 Mg at 1.95–2.31 Å, 0 to 2 Fe at 1.77–2.53 Å, 0 to 2 Si at 1.56–1.69 Å

b) P1, 183.2 Å³ per formula unit, relative energy 0 meV/atom; a = 5.193 Å, b = 5.208 Å, c = 7.919 Å, α = 95.5 °, β = 96.3 °, γ = 119.1 °
   Mg: 6 O at 1.95–2.26 Å
   Fe: 6 O at 1.89–2.22 Å
   Si: 4 O at 1.61–1.63 Å
   Sb: 3 O at 1.97–2.01 Å
   O: 0 to 1 Sb at 1.97–2.01 Å, 0 to 2 Fe at 1.89–2.22 Å, 0 to 1 Mg at 1.95–2.26 Å, 0 to 2 Si at 1.61–1.63 Å

# FeSb2 polymorphs

A) Pnnm, 59.1 Å³ per formula unit, energy above the lowest 0 meV/atom; a = 5.801 Å, b = 6.491 Å, c = 3.138 Å
   Fe (0.000, 0.500, 0.000): 6 Sb at 2.55–2.57 Å, 2 Fe at 3.14 Å
   Sb (0.188, 0.856, 0.000): 3 Fe at 2.55–2.57 Å, 3 Sb at 2.87–3.14 Å

B) I4/mcm, 58.3 Å³ per formula unit, energy above the lowest 224 meV/atom; a = 6.398 Å, c = 5.700 Å
   Fe (0.500, 0.500, 0.750): 8 Sb at 2.79 Å, 2 Fe at 2.85 Å
   Sb (0.661, 0.161, 0.000): 4 Fe at 2.79 Å, 3 Sb at 2.92–3.27 Å

# Mg14FeSb polymorphs (±10 kJ/mol)

1) Amm2, 346.9 Å³ per formula unit, relative energy 13.4 kJ/mol
   Mg: 8 to 12 Mg at 3.06–3.25 Å, 0 to 2 Sb at 3.06–3.20 Å, 0 to 2 Fe at 2.99–3.16 Å
   Fe: 10 Mg at 2.99–3.16 Å, 2 Sb at 3.16 Å
   Sb: 10 Mg at 3.06–3.20 Å, 2 Fe at 3.16 Å
2) P-6m2, 345.3 Å³ per formula unit, relative energy 0.0 kJ/mol
   Mg: 10 to 12 Mg at 3.04–3.20 Å, 0 to 2 Fe at 3.01–3.14 Å, 0 to 2 Sb at 3.14–3.17 Å
   Fe: 12 Mg at 3.01–3.14 Å
   Sb: 12 Mg at 3.14–3.17 Å

# Isostructural XFeSb2, X = La, Ce, Pr and Sm, P4/nmm (No. 129) (±0.05 eV/atom)

compound	a (Å)	c (Å)	volume per formula unit (Å³)	X–Sb distance (Å)	formation energy (eV/atom)
LaFeSb2	4.252	10.882	98.4	3.24	-0.721
CeFeSb2	4.239	10.588	95.1	3.20	-0.709
PrFeSb2	4.226	10.561	94.3	3.19	-0.716
SmFeSb2	4.202	10.372	91.6	3.15	-0.688

# MgFe4Sb4S4 polymorphs (±7 meV/atom)

A) P-1, 220.4 Å³ per formula unit, energy above the lowest 26 meV/atom
   Mg: 2 S at 2.37 Å, 2 Sb at 2.61 Å
   Fe: 3 S at 2.26–2.47 Å, 3 Sb at 2.44–2.71 Å
   Fe: 3 S at 2.24–2.35 Å, 3 Sb at 2.53–2.71 Å
   Sb: 1 S at 2.59 Å, 3 Fe at 2.64–2.71 Å
   Sb: 3 Fe at 2.44–2.71 Å, 1 Mg at 2.61 Å, 1 S at 2.88 Å
   S: 3 Fe at 2.24–2.31 Å, 1 Sb at 2.59 Å
   S: 3 Fe at 2.26–2.47 Å, 1 Mg at 2.37 Å, 1 Sb at 2.88 Å
B) P-1, 222.2 Å³ per formula unit, energy above the lowest 0 meV/atom
   Mg: 4 S at 2.33–2.63 Å, 2 Sb at 2.64 Å
   Fe: 3 S at 2.25–2.37 Å, 3 Sb at 2.49–2.66 Å
   Fe: 3 S at 2.23–2.42 Å, 3 Sb at 2.49–2.74 Å
   Sb: 3 Fe at 2.49–2.74 Å, 1 Mg at 2.64 Å, 3 Sb at 3.08–3.32 Å
   Sb: 3 Fe at 2.55–2.66 Å, 1 S at 2.71 Å, 2 Sb at 3.28–3.32 Å
   S: 3 Fe at 2.23–2.36 Å, 1 Mg at 2.33 Å
   S: 3 Fe at 2.31–2.42 Å, 1 Mg at 2.63 Å, 1 Sb at 2.71 Å

# Relaxed crystal structure (±0.05 eV per atom)

### Mn4Fe2Sb3
Space group P-4m2 (No. 115), 18 atoms in the conventional cell
Cell: a = 4.025 Å, c = 19.295 Å
Mn ×2 at 0.5000 0.5000 0.8297; neighbours 4 Sb at 2.73 Å, 4 Mn at 2.79 Å, 4 Fe at 2.85 Å
Mn ×2 at 0.5000 0.0000 0.5878; neighbours 4 Fe at 2.63 Å, 6 Sb at 2.82–3.34 Å
Mn ×2 at 0.5000 0.0000 0.9306; neighbours 5 Sb at 2.79–2.85 Å, 2 Fe at 2.80 Å, 2 Mn at 2.80 Å
Mn ×2 at 0.5000 0.0000 0.2707; neighbours 5 Sb at 2.78–2.85 Å, 2 Mn at 2.79 Å, 2 Fe at 2.79 Å
Fe ×1 at 0.0000 0.0000 0.5000; neighbours 4 Sb at 2.60 Å, 4 Mn at 2.63 Å, 4 Fe at 2.85 Å
Fe ×2 at 0.0000 0.0000 0.8297; neighbours 4 Sb at 2.73 Å, 8 Mn at 2.79–2.85 Å
Fe ×1 at 0.5000 0.5000 0.5000; neighbours 4 Sb at 2.60 Å, 4 Mn at 2.63 Å, 4 Fe at 2.85 Å
Sb ×2 at 0.5000 0.0000 0.7339; neighbours 7 Mn at 2.73–2.85 Å, 2 Fe at 2.73 Å
Sb ×2 at 0.5000 0.0000 0.0751; neighbours 2 Fe at 2.73 Å, 7 Mn at 2.73–2.85 Å
Sb ×2 at 0.5000 0.0000 0.4149; neighbours 4 Fe at 2.60 Å, 6 Mn at 2.78–3.34 Å
Volume 156.3 Å³ per formula unit, formation energy -0.65 eV per formula unit

# Relaxed crystal structures (±1.2 kcal/mol per atom)

FeSbS
Space group P2_1/c (No. 14), 12 atoms in the conventional cell
Cell: a = 6.008 Å, b = 5.907 Å, c = 6.005 Å, β = 112.19 °
Fe ×4 at 0.7998 0.0164 0.8027; neighbours 3 S at 2.21–2.26 Å, 3 Sb at 2.53–2.58 Å
Sb ×4 at 0.6484 0.6316 0.8690; neighbours 3 Fe at 2.53–2.58 Å, 1 S at 2.57 Å
S ×4 at 0.1436 0.6375 0.3272; neighbours 3 Fe at 2.21–2.26 Å, 1 Sb at 2.57 Å
Volume 49.3 Å³ per formula unit, formation energy -29 kcal/mol

Sr3CaSn4O12
Space group Pm (No. 6), 20 atoms in the conventional cell
Cell: a = 5.638 Å, b = 7.993 Å, c = 5.681 Å, β = 90.08 °
Sr ×1 at 0.0044 0.0000 0.9700; neighbours 12 O at 2.48–3.34 Å
Sr ×1 at 0.5069 0.5000 0.5283; neighbours 12 O at 2.48–3.33 Å
Sr ×1 at 0.9913 0.5000 0.0348; neighbours 10 O at 2.49–3.18 Å
Ca ×1 at 0.4922 0.0000 0.4566; neighbours 8 O at 2.38–2.80 Å
Sn ×2 at 0.5002 0.7516 0.9982; neighbours 6 O at 2.03–2.06 Å
Sn ×2 at 0.9996 0.2478 0.5008; neighbours 6 O at 2.04–2.06 Å
O ×2 at 0.2151 0.7867 0.2159; neighbours 2 Sn at 2.04 Å, 3 Sr at 2.50–3.33 Å, 1 Ca at 2.69 Å
O ×2 at 0.2939 0.2022 0.7068; neighbours 2 Sn at 2.06 Å, 1 Ca at 2.43 Å, 2 Sr at 2.74–2.85 Å
O ×2 at 0.7905 0.2840 0.7892; neighbours 2 Sn at 2.04 Å, 3 Sr at 2.49–2.78 Å
O ×2 at 0.7142 0.7120 0.2848; neighbours 2 Sn at 2.05 Å, 3 Sr at 2.48–3.34 Å, 1 Ca at 2.80 Å
O ×1 at 0.5691 0.0000 0.0354; neighbours 2 Sn at 2.03 Å, 1 Ca at 2.43 Å, 2 Sr at 2.48–3.21 Å
O ×1 at 0.9107 0.0000 0.5118; neighbours 2 Sn at 2.04 Å, 1 Ca at 2.38 Å, 2 Sr at 2.66–3.12 Å
O ×1 at 0.4294 0.5000 0.9789; neighbours 2 Sn at 2.05 Å, 4 Sr at 2.49–3.18 Å
O ×1 at 0.0687 0.5000 0.4929; neighbours 2 Sn at 2.05 Å, 4 Sr at 2.48–3.17 Å
Volume 256.0 Å³ per formula unit, formation energy -1200 kcal/mol

DyZr6P9O36
Space group P-3c1 (No. 165), 104 atoms in the conventional cell
Cell: a = 8.831 Å, c = 22.490 Å
Dy ×2 at 0.0000 0.0000 0.5000; neighbours 6 O at 2.32 Å
Zr ×4 at 0.3333 0.6667 0.5311; neighbours 6 O at 2.04–2.09 Å
Zr ×4 at 0.0000 0.0000 0.6490; neighbours 6 O at 1.98–2.21 Å
Zr ×4 at 0.3333 0.6667 0.8121; neighbours 6 O at 2.04–2.08 Å
P ×12 at 0.3744 0.3199 0.5786; neighbours 4 O at 1.51–1.57 Å
P ×6 at 0.2922 0.0000 0.7500; neighbours 4 O at 1.50–1.54 Å
O ×12 at 0.4593 0.3008 0.5225; neighbours 1 P at 1.52 Å, 1 Zr at 2.09 Å
O ×12 at 0.3648 0.4869 0.5786; neighbours 1 P at 1.52 Å, 1 Zr at 2.04 Å
O ×12 at 0.1822 0.1612 0.5780; neighbours 1 P at 1.57 Å, 1 Zr at 2.21 Å, 1 Dy at 2.32 Å
O ×12 at 0.0292 0.2038 0.6955; neighbours 1 P at 1.54 Å, 1 Zr at 1.98 Å
O ×12 at 0.4651 0.3105 0.6342; neighbours 1 P at 1.51 Å, 1 Zr at 2.08 Å
O ×12 at 0.4688 0.1598 0.7410; neighbours 1 P at 1.50 Å, 1 Zr at 2.04 Å
Volume 759.5 Å³ per formula unit, formation energy -3716 kcal/mol
Same arrangement of atoms: SmZr6P9O36, TmZr6P9O36, PrZr6P9O36, LuZr6P9O36

Mg6SiBi
Space group Amm2 (No. 38), 16 atoms in the conventional cell
Cell: a = 5.012 Å, b = 6.568 Å, c = 10.817 Å
Mg ×4 at 0.0000 0.7504 0.0884; neighbours 1 Si at 3.03 Å, 8 Mg at 3.10–3.29 Å, 2 Bi at 3.16 Å
Mg ×4 at 0.5000 0.7699 0.9150; neighbours 7 Mg at 3.02–3.25 Å, 2 Si at 3.09 Å, 2 Bi at 3.18 Å
Mg ×2 at 0.5000 0.5000 0.1673; neighbours 2 Si at 3.02 Å, 10 Mg at 3.08–3.28 Å
Mg ×2 at 0.5000 0.5000 0.6634; neighbours 10 Mg at 3.08–3.28 Å, 2 Bi at 3.15 Å
Si ×2 at 0.0000 0.5000 0.3237; neighbours 8 Mg at 3.02–3.09 Å
Bi ×2 at 0.0000 0.5000 0.8392; neighbours 10 Mg at 3.15–3.18 Å
Volume 178.0 Å³ per formula unit, formation energy 9 kcal/mol